## Reaction energies between solids at 0 K (computed, machine-learned potential)

2 BaI2 + HfTe2 → 2 BaTe + HfI4   48 ± 6 kcal/mol
3 BeTe + Nd2O3 → 3 BeO + Nd2Te3   -128 ± 8 kcal/mol
3 CdBr2 + Y2S3 → 3 CdS + 2 YBr3   -10 ± 7 kcal/mol
3 ZnTe + Ga2O3 → 3 ZnO + Ga2Te3   47 ± 8 kcal/mol
Sc2Te3 + Gd2O3 → Sc2O3 + Gd2Te3   -44 ± 7 kcal/mol
3 Li2Se + 2 GaF3 → 6 LiF + Ga2Se3   -130 ± 12 kcal/mol
2 CsF + MgBr2 → 2 CsBr + MgF2   -73 ± 1.2 kcal/mol
3 CdCl2 + 2 AlI3 → 3 CdI2 + 2 AlCl3   -60 ± 3 kcal/mol

---

Na2Te + Cs2S → Na2S + Cs2Te   -0.45 ± 0.18 eV
Na2Se + CaF2 → 2 NaF + CaSe   0.01 ± 0.18 eV
3 CaS + 2 LaBr3 → 3 CaBr2 + La2S3   -0.22 ± 0.3 eV